Relaxed crystal structures (calculated, from a machine-learned potential, ±0.03 eV per atom)

Sr10CuRu4O20
Space group I4/m (No. 87), 70 atoms in the conventional cell
Cell: a = 8.727 Å, c = 12.476 Å
Sr ×16 at 0.5966 0.2080 0.6439; neighbours 9 O at 2.44–2.82 Å
Sr ×4 at 0.0000 0.0000 0.6465; neighbours 9 O at 2.40–2.74 Å
Cu ×2 at 0.5000 0.5000 0.5000; neighbours 6 O at 2.01–2.04 Å
Ru ×8 at 0.4017 0.8002 0.0000; neighbours 6 O at 1.87–2.00 Å
O ×16 at 0.5972 0.2017 0.8394; neighbours 1 Ru at 2.00 Å, 5 Sr at 2.44–2.82 Å
O ×4 at 0.0000 0.0000 0.8390; neighbours 1 Cu at 2.01 Å, 5 Sr at 2.40–2.69 Å
O ×8 at 0.8021 0.1030 0.5000; neighbours 2 Ru at 1.93–1.97 Å, 4 Sr at 2.67–2.70 Å
O ×8 at 0.6036 0.7099 0.5000; neighbours 1 Ru at 1.87 Å, 1 Cu at 2.04 Å, 4 Sr at 2.61–2.63 Å
O ×4 at 0.0000 0.5000 0.5000; neighbours 2 Ru at 1.94 Å, 4 Sr at 2.69 Å
Volume 475.1 Å³ per formula unit, formation energy -81.22 eV per formula unit

---

Cu2SO5
Space group C2/m (No. 12), 32 atoms in the conventional cell
Cell: a = 9.331 Å, b = 6.288 Å, c = 7.602 Å, β = 122.28 °
Cu ×4 at 0.0714 0.0000 0.7186; neighbours 5 O at 1.90–2.15 Å
Cu ×4 at 0.2500 0.7500 0.5000; neighbours 4 O at 1.88–2.04 Å
S ×4 at 0.0991 0.5000 0.8142; neighbours 4 O at 1.45–1.49 Å
O ×8 at 0.5121 0.1916 0.2500; neighbours 1 S at 1.49 Å, 2 Cu at 2.04–2.15 Å
O ×4 at 0.6504 0.5000 0.5224; neighbours 4 Cu at 1.88–1.99 Å
O ×4 at 0.3024 0.0000 0.2828; neighbours 1 S at 1.45 Å
O ×4 at 0.2045 0.5000 0.0411; neighbours 1 S at 1.46 Å, 1 Cu at 1.91 Å
Volume 94.3 Å³ per formula unit, formation energy -9.66 eV per formula unit

---

CuSO5
Space group C2/c (No. 15), 28 atoms in the conventional cell
Cell: a = 7.088 Å, b = 7.523 Å, c = 6.636 Å, β = 112.60 °
Cu ×4 at 0.5000 0.5000 0.0000; neighbours 6 O at 1.84–2.31 Å
S ×4 at 0.0000 0.6715 0.7500; neighbours 4 O at 1.44–1.52 Å
O ×4 at 0.0000 0.1087 0.7500; neighbours 2 Cu at 1.85 Å
O ×8 at 0.1595 0.5691 0.9092; neighbours 1 S at 1.44 Å, 1 Cu at 2.31 Å
O ×8 at 0.8914 0.7921 0.8547; neighbours 1 S at 1.52 Å, 1 Cu at 1.84 Å
Volume 81.7 Å³ per formula unit, formation energy -5.45 eV per formula unit

---

CuSO4
Space group Pnma (No. 62), 24 atoms in the conventional cell
Cell: a = 8.355 Å, b = 6.636 Å, c = 4.822 Å
Cu ×4 at 0.0000 0.5000 0.5000; neighbours 6 O at 1.92–2.36 Å
S ×4 at 0.1838 0.7500 0.9519; neighbours 4 O at 1.45–1.52 Å
O ×8 at 0.8675 0.4343 0.1887; neighbours 1 S at 1.46 Å, 1 Cu at 1.92 Å
O ×4 at 0.6313 0.7500 0.2616; neighbours 1 S at 1.45 Å, 2 Cu at 2.36 Å
O ×4 at 0.8653 0.7500 0.5629; neighbours 1 S at 1.52 Å, 2 Cu at 2.03 Å
Volume 66.8 Å³ per formula unit, formation energy -8.13 eV per formula unit

---

Cu2S3O12
Space group C2/c (No. 15), 68 atoms in the conventional cell
Cell: a = 13.447 Å, b = 8.067 Å, c = 9.231 Å, β = 124.35 °
Cu ×8 at 0.6180 0.7548 0.5431; neighbours 5 O at 1.84–2.22 Å
S ×8 at 0.6417 0.1050 0.6560; neighbours 4 O at 1.41–1.51 Å
S ×4 at 0.5000 0.5158 0.7500; neighbours 4 O at 1.43–1.51 Å
O ×8 at 0.8996 0.9088 0.6098; neighbours 1 S at 1.51 Å, 1 Cu at 1.85 Å
O ×8 at 0.6543 0.1561 0.5210; neighbours 1 S at 1.41 Å
O ×8 at 0.6679 0.9240 0.7050; neighbours 1 S at 1.51 Å, 1 Cu at 1.85 Å
O ×8 at 0.7210 0.1878 0.8294; neighbours 1 S at 1.49 Å, 1 Cu at 1.87 Å
O ×8 at 0.5562 0.6079 0.6817; neighbours 1 S at 1.43 Å, 1 Cu at 2.22 Å
O ×8 at 0.5189 0.1314 0.6203; neighbours 1 S at 1.51 Å, 1 Cu at 1.84 Å
Volume 206.7 Å³ per formula unit, formation energy -18.49 eV per formula unit

---

Cu3SO8
Space group Pnma (No. 62), 48 atoms in the conventional cell
Cell: a = 7.938 Å, b = 5.775 Å, c = 12.381 Å
Cu ×4 at 0.4989 0.2500 0.0015; neighbours 5 O at 1.86–2.39 Å
Cu ×8 at 0.7852 0.4929 0.1174; neighbours 6 O at 1.78–2.42 Å
S ×4 at 0.6136 0.2500 0.3580; neighbours 4 O at 1.44–1.50 Å
O ×4 at 0.7404 0.2500 0.2742; neighbours 1 S at 1.44 Å, 2 Cu at 2.42 Å
O ×4 at 0.6904 0.2500 0.4654; neighbours 1 S at 1.46 Å, 2 Cu at 2.40 Å
O ×8 at 0.5090 0.4642 0.3431; neighbours 1 S at 1.50 Å, 1 Cu at 1.85 Å
O ×4 at 0.7969 0.2500 0.0290; neighbours 3 Cu at 1.78–2.39 Å
O ×4 at 0.2340 0.2500 0.7980; neighbours 2 Cu at 1.82 Å
O ×8 at 0.5563 0.9949 0.0892; neighbours 3 Cu at 1.85–1.89 Å
Volume 141.9 Å³ per formula unit, formation energy -8.28 eV per formula unit

---

Cu5S2O18
Space group P1 (No. 1), 25 atoms in the conventional cell
Cell: a = 5.287 Å, b = 5.777 Å, c = 10.666 Å, α = 105.58 °, β = 97.20 °, γ = 90.05 °
Cu ×1 at 0.9566 0.9652 0.0004; neighbours 5 O at 1.78–2.47 Å
Cu ×1 at 0.9574 0.4600 0.9992; neighbours 4 O at 1.78–1.84 Å
Cu ×1 at 0.4558 0.2125 0.9993; neighbours 6 O at 1.86–2.46 Å
Cu ×1 at 0.4572 0.7140 0.0021; neighbours 6 O at 1.87–2.35 Å
Cu ×1 at 0.1252 0.0344 0.5664; neighbours 4 O at 1.92–2.00 Å
S ×1 at 0.7315 0.1016 0.6836; neighbours 4 O at 1.46–1.50 Å
S ×1 at 0.3031 0.9228 0.3081; neighbours 4 O at 1.43–1.55 Å
O ×1 at 0.0620 0.2610 0.0955; neighbours 3 Cu at 1.78–2.42 Å
O ×1 at 0.8388 0.6670 0.9076; neighbours 3 Cu at 1.80–2.35 Å
O ×1 at 0.2606 0.4290 0.9295; neighbours 3 Cu at 1.84–1.87 Å
O ×1 at 0.6546 0.4938 0.0697; neighbours 3 Cu at 1.84–1.88 Å
O ×1 at 0.2587 0.9276 0.9306; neighbours 3 Cu at 1.83–1.87 Å
O ×1 at 0.6536 0.0016 0.0708; neighbours 3 Cu at 1.84–1.88 Å
O ×1 at 0.7274 0.1119 0.8221; neighbours 1 S at 1.47 Å, 2 Cu at 2.46 Å
O ×1 at 0.2054 0.7889 0.1729; neighbours 1 S at 1.47 Å, 1 Cu at 2.34 Å
O ×1 at 0.8266 0.8695 0.6079; neighbours 1 S at 1.49 Å, 1 Cu at 2.00 Å
O ×1 at 0.2936 0.1784 0.3340; neighbours 1 S at 1.43 Å
O ×1 at 0.9273 0.2791 0.6713; neighbours 1 S at 1.50 Å, 1 Cu at 1.95 Å
O ×1 at 0.1714 0.8252 0.3986; neighbours 1 S at 1.48 Å, 1 Cu at 1.92 Å
O ×1 at 0.4793 0.1509 0.6253; neighbours 1 S at 1.46 Å, 1 Cu at 1.96 Å
O ×1 at 0.5890 0.8710 0.3326; neighbours 1 S at 1.55 Å
O ×1 at 0.2950 0.5655 0.5805; neighbours 1 O at 1.20 Å
O ×1 at 0.7966 0.4736 0.3498; neighbours 1 O at 1.17 Å
O ×1 at 0.3821 0.6440 0.6942; neighbours 1 O at 1.20 Å
O ×1 at 0.5912 0.5512 0.3481; neighbours 1 O at 1.17 Å
Volume 311.2 Å³ per formula unit, formation energy -15.56 eV per formula unit

---

Cu7S2O21
Space group P1 (No. 1), 30 atoms in the conventional cell
Cell: a = 6.938 Å, b = 7.792 Å, c = 7.910 Å, α = 62.52 °, β = 81.88 °, γ = 84.57 °
Cu ×1 at 0.0250 0.8683 0.7005; neighbours 5 O at 1.80–2.34 Å
Cu ×1 at 0.9808 0.1256 0.3091; neighbours 6 O at 1.83–2.12 Å
Cu ×1 at 0.0104 0.4259 0.8654; neighbours 5 O at 1.83–2.46 Å
Cu ×1 at 0.9845 0.5709 0.1268; neighbours 5 O at 1.80–2.37 Å
Cu ×1 at 0.0224 0.7084 0.4237; neighbours 6 O at 1.83–2.39 Å
Cu ×1 at 0.0681 0.3146 0.5728; neighbours 4 O at 1.82–1.89 Å
Cu ×1 at 0.9919 0.9932 0.0065; neighbours 5 O at 1.80–2.07 Å
S ×1 at 0.4677 0.6685 0.6389; neighbours 4 O at 1.43–1.49 Å
S ×1 at 0.5558 0.3324 0.3560; neighbours 4 O at 1.44–1.49 Å
O ×1 at 0.5037 0.8121 0.7050; neighbours 1 S at 1.49 Å
O ×1 at 0.4957 0.2150 0.2700; neighbours 1 S at 1.48 Å
O ×1 at 0.5380 0.4954 0.8058; neighbours 1 S at 1.49 Å
O ×1 at 0.5379 0.5230 0.1844; neighbours 1 S at 1.49 Å
O ×1 at 0.5712 0.7026 0.4572; neighbours 1 S at 1.43 Å
O ×1 at 0.4347 0.3144 0.5257; neighbours 1 S at 1.44 Å
O ×1 at 0.1080 0.5244 0.3333; neighbours 3 Cu at 1.82–1.89 Å
O ×1 at 0.9246 0.4920 0.6320; neighbours 3 Cu at 1.82–1.84 Å
O ×1 at 0.1166 0.1054 0.5129; neighbours 3 Cu at 1.86–1.92 Å
O ×1 at 0.9009 0.8797 0.5073; neighbours 3 Cu at 1.82–1.90 Å
O ×1 at 0.0891 0.3534 0.1049; neighbours 3 Cu at 1.85–1.89 Å
O ×1 at 0.9051 0.6406 0.8875; neighbours 3 Cu at 1.83–1.88 Å
O ×1 at 0.2545 0.6575 0.6403; neighbours 1 S at 1.49 Å, 3 Cu at 2.34–2.46 Å
O ×1 at 0.7641 0.2900 0.3942; neighbours 1 S at 1.49 Å, 1 Cu at 2.12 Å
O ×1 at 0.5043 0.0257 0.9534; neighbours 1 O at 1.20 Å
O ×1 at 0.1377 0.8592 0.8955; neighbours 3 Cu at 1.80–2.37 Å
O ×1 at 0.8447 0.1120 0.1331; neighbours 2 Cu at 1.81–1.83 Å
O ×1 at 0.1070 0.2143 0.8292; neighbours 3 Cu at 1.81–1.86 Å
O ×1 at 0.8618 0.7740 0.1507; neighbours 3 Cu at 1.80–2.39 Å
O ×1 at 0.1454 0.9238 0.2372; neighbours 3 Cu at 1.83–2.10 Å
O ×1 at 0.6482 0.0779 0.8410; neighbours 1 O at 1.20 Å
Volume 375.4 Å³ per formula unit, formation energy -12.41 eV per formula unit

Relaxed crystal structure (±0.03 eV/atom)

### Cu2S3O12
Space group P1 (No. 1), 136 atoms in the conventional cell
Cell: a = 8.099 Å, b = 8.192 Å, c = 25.471 Å, α = 90.02 °, β = 90.28 °, γ = 90.15 °
Cu: neighbours 4 to 6 O at 1.84–2.46 Å
S: neighbours 4 O at 1.42–1.54 Å
O: neighbours 1 S at 1.42–1.54 Å, 0 to 1 Cu at 1.84–2.46 Å
Volume 211.2 Å³ per formula unit, formation energy -1.092 eV/atom